## Crystal structures (calculated, machine-learned potential, ±1.2 kcal/mol per atom)

### Rb2LiVO4
Space group Cmc2_1 (No. 36), 32 atoms in the conventional cell
Cell: a = 5.825 Å, b = 11.600 Å, c = 7.829 Å
Rb ×4; neighbours 10 O at 2.83–3.55 Å
Rb ×4; neighbours 8 O at 2.85–3.20 Å
Li ×4; neighbours 4 O at 1.87–2.02 Å
V ×4; neighbours 4 O at 1.71 Å
O ×8; neighbours 1 V at 1.71 Å, 1 Li at 1.87 Å, 5 Rb at 2.98–3.55 Å
O ×4; neighbours 1 V at 1.71 Å, 1 Li at 2.02 Å, 4 Rb at 2.83–3.03 Å
O ×4; neighbours 1 V at 1.72 Å, 1 Li at 2.01 Å, 4 Rb at 2.85–3.00 Å
Volume 132.2 Å³ per formula unit, formation energy -443 kcal/mol

---

### ZrAl3
Space group I4/mmm (No. 139), 8 atoms in the conventional cell
Cell: a = 3.939 Å, c = 8.963 Å
Zr ×2; neighbours 12 Al at 2.79–2.98 Å, 4 Zr at 3.94 Å
Al ×2; neighbours 4 Zr at 2.79 Å, 8 Al at 2.98 Å
Al ×4; neighbours 8 Al at 2.79–2.98 Å, 4 Zr at 2.98 Å
Volume 69.6 Å³ per formula unit, formation energy -45 kcal/mol
Same arrangement of atoms: ZrGa3, YSn3

---

### Na2CeCPO7
Space group P-1 (No. 2), 24 atoms in the conventional cell
Cell: a = 5.584 Å, b = 6.587 Å, c = 9.575 Å, α = 81.48 °, β = 89.67 °, γ = 80.17 °
Na ×2; neighbours 4 O at 2.22–2.33 Å
Na ×2; neighbours 5 O at 2.24–2.51 Å
Ce ×2; neighbours 9 O at 2.43–3.21 Å
P ×2; neighbours 4 O at 1.51–1.55 Å
C ×2; neighbours 3 O at 1.25–1.31 Å
O ×2; neighbours 1 C at 1.25 Å, 2 Na at 2.22–2.24 Å
O ×2; neighbours 1 C at 1.30 Å, 2 Na at 2.33–2.51 Å, 1 Ce at 2.47 Å
O ×2; neighbours 1 C at 1.31 Å, 2 Na at 2.28–2.37 Å, 1 Ce at 2.47 Å
O ×2; neighbours 1 P at 1.55 Å, 1 Na at 2.30 Å, 2 Ce at 2.54–2.66 Å
O ×2; neighbours 1 P at 1.51 Å, 1 Na at 2.37 Å, 1 Ce at 2.43 Å
O ×2; neighbours 1 P at 1.54 Å, 1 Na at 2.35 Å, 2 Ce at 2.43–3.21 Å
O ×2; neighbours 1 P at 1.55 Å, 2 Ce at 2.43–2.53 Å
Volume 171.6 Å³ per formula unit, formation energy -731 kcal/mol

---

### Li3ErCl6
Space group P321 (No. 150), 30 atoms in the conventional cell
Cell: a = 10.974 Å, c = 5.987 Å
Li ×3; neighbours 6 Cl at 2.49–2.64 Å
Li ×3; neighbours 6 Cl at 2.47–2.56 Å
Li ×3; neighbours 6 Cl at 2.53–2.65 Å
Er ×2; neighbours 6 Cl at 2.62 Å
Er ×1; neighbours 6 Cl at 2.60 Å
Cl ×6; neighbours 3 Li at 2.50–2.58 Å, 1 Er at 2.60 Å
Cl ×6; neighbours 3 Li at 2.47–2.64 Å, 1 Er at 2.62 Å
Cl ×6; neighbours 3 Li at 2.49–2.65 Å, 1 Er at 2.62 Å
Volume 208.1 Å³ per formula unit, formation energy -534 kcal/mol

---

### BaBr2O2
Space group P-1 (No. 2), 10 atoms in the conventional cell
Cell: a = 4.729 Å, b = 7.354 Å, c = 7.671 Å, α = 114.92 °, β = 92.08 °, γ = 106.85 °
Ba ×2; neighbours 5 O at 2.64–2.71 Å
Br ×2; neighbours 1 O at 1.81 Å
Br ×2; neighbours 1 O at 1.83 Å
O ×2; neighbours 1 Br at 1.81 Å, 2 Ba at 2.64–2.66 Å
O ×2; neighbours 1 Br at 1.83 Å, 3 Ba at 2.65–2.71 Å
Volume 113.8 Å³ per formula unit, formation energy -159 kcal/mol

---

### Ce3Si2S8Br
Space group C2/c (No. 15), 56 atoms in the conventional cell
Cell: a = 15.588 Å, b = 7.735 Å, c = 10.872 Å, β = 97.25 °
Ce ×4; neighbours 8 S at 2.87–3.29 Å, 1 Br at 3.09 Å
Ce ×8; neighbours 8 S at 2.91–3.08 Å, 1 Br at 3.32 Å
Si ×8; neighbours 4 S at 2.10–2.12 Å
S ×8; neighbours 1 Si at 2.10 Å, 3 Ce at 2.87–3.00 Å
S ×8; neighbours 1 Si at 2.10 Å, 3 Ce at 2.88–3.08 Å
S ×8; neighbours 1 Si at 2.12 Å, 3 Ce at 2.91–3.03 Å
S ×8; neighbours 1 Si at 2.11 Å, 3 Ce at 2.91–3.29 Å
Br ×4; neighbours 3 Ce at 3.09–3.32 Å
Volume 325.1 Å³ per formula unit, formation energy -580 kcal/mol

---

### Ba2FeHP4O14
Space group P1 (No. 1), 22 atoms in the conventional cell
Cell: a = 4.810 Å, b = 7.497 Å, c = 8.593 Å, α = 108.15 °, β = 97.57 °, γ = 105.11 °
Ba ×1; neighbours 11 O at 2.66–3.44 Å
Ba ×1; neighbours 11 O at 2.66–3.54 Å
Fe ×1; neighbours 6 O at 1.98–2.04 Å
P ×1; neighbours 4 O at 1.49–1.59 Å
P ×1; neighbours 4 O at 1.50–1.62 Å
P ×1; neighbours 4 O at 1.50–1.61 Å
P ×1; neighbours 4 O at 1.50–1.59 Å
H ×1; neighbours 1 O at 1.01 Å
O ×1; neighbours 1 P at 1.50 Å, 3 Ba at 2.68–3.17 Å
O ×1; neighbours 1 P at 1.50 Å, 3 Ba at 2.66–3.27 Å
O ×1; neighbours 2 P at 1.59–1.61 Å, 1 Ba at 3.44 Å
O ×1; neighbours 2 P at 1.59–1.62 Å, 1 Ba at 3.54 Å
O ×1; neighbours 1 H at 1.01 Å, 1 P at 1.56 Å, 1 Ba at 2.74 Å
O ×1; neighbours 1 P at 1.50 Å, 1 Ba at 2.66 Å
O ×1; neighbours 1 P at 1.49 Å, 2 Ba at 2.75 Å
O ×1; neighbours 1 P at 1.51 Å, 2 Ba at 2.70–2.72 Å
O ×1; neighbours 1 P at 1.52 Å, 1 Fe at 2.04 Å, 2 Ba at 3.14–3.40 Å
O ×1; neighbours 1 P at 1.54 Å, 1 Fe at 1.99 Å, 2 Ba at 3.10–3.36 Å
O ×1; neighbours 1 P at 1.52 Å, 1 Fe at 1.99 Å, 1 Ba at 2.74 Å
O ×1; neighbours 1 P at 1.53 Å, 1 Fe at 1.98 Å, 1 Ba at 2.80 Å
O ×1; neighbours 1 P at 1.51 Å, 1 Fe at 2.02 Å, 1 Ba at 3.14 Å
O ×1; neighbours 1 P at 1.52 Å, 1 Fe at 1.98 Å, 1 Ba at 3.15 Å
Volume 276.5 Å³ per formula unit, formation energy -1355 kcal/mol

---

### CuPbTbS3
Space group Cmcm (No. 63), 24 atoms in the conventional cell
Cell: a = 3.902 Å, b = 12.823 Å, c = 10.175 Å
Tb ×4; neighbours 6 S at 2.73 Å
Cu ×4; neighbours 4 S at 2.33–2.39 Å
Pb ×4; neighbours 8 S at 2.98–3.54 Å
S ×4; neighbours 2 Cu at 2.39 Å, 2 Tb at 2.73 Å, 2 Pb at 2.98 Å
S ×8; neighbours 1 Cu at 2.33 Å, 2 Tb at 2.74 Å, 3 Pb at 3.02–3.54 Å
Volume 127.3 Å³ per formula unit, formation energy -174 kcal/mol